Relaxed crystal structure (calculated, machine-learned potential, ±0.03 eV per atom)

Nd2EuS4
Space group I-42d (No. 122), 28 atoms in the conventional cell
Cell: a = 8.553 Å, c = 8.516 Å
Nd ×8 at 0.7500 0.8719 0.3750
Eu ×4 at 0.5000 0.5000 0.5000
S ×16 at 0.6732 0.5756 0.1931
Volume 155.8 Å³ per formula unit, formation energy -17.16 eV per formula unit
Same arrangement of atoms: PbPr2S4, MgGd2Se4, PbLa2Se4, SrGd2Se4